Crystal structure (computed, ±0.7 kcal/mol per atom)

Cs2Pt3Se4
Space group Fmmm (No. 69), 36 atoms in the conventional cell
Cell: a = 6.579 Å, b = 11.277 Å, c = 13.581 Å
Cs ×8 at 0.5000 0.0000 0.1482
Pt ×8 at 0.2500 0.2500 0.5000
Pt ×4 at 0.5000 0.5000 0.0000
Se ×16 at 0.0000 0.6676 0.3841
Volume 251.9 Å³ per formula unit, formation energy -159 kcal/mol